Relaxed crystal structure (computed, machine-learned potential, ±0.03 eV per atom)

BaMgMoO3
Space group R3m (No. 160), 18 atoms in the conventional cell
Cell: a = 5.702 Å, c = 9.048 Å
Ba ×3 at 0.6667 0.3333 0.9273
Mg ×3 at 0.6667 0.3333 0.5898
Mo ×3 at 0.6667 0.3333 0.3004
O ×9 at 0.8352 0.1648 0.1442
Volume 84.9 Å³ per formula unit, formation energy -10.22 eV per formula unit